## Relaxed crystal structures (computed, ±1.2 kcal/mol per atom)

### PrFe2Ge2
Space group I4/mmm (No. 139), 10 atoms in the conventional cell
Cell: a = 4.012 Å, c = 10.731 Å
Pr ×2 at 0.0000 0.0000 0.0000; neighbours 8 Ge at 3.12 Å, 8 Fe at 3.35 Å, 4 Pr at 4.01 Å
Fe ×4 at 0.0000 0.5000 0.7500; neighbours 4 Ge at 2.44 Å, 4 Fe at 2.84 Å, 4 Pr at 3.35 Å
Ge ×4 at 0.0000 0.0000 0.6203; neighbours 4 Fe at 2.44 Å, 1 Ge at 2.58 Å, 4 Pr at 3.12 Å
Volume 86.3 Å³ per formula unit, formation energy -61 kcal/mol

---

### Rb2AgPrF6
Space group Fm-3m (No. 225), 40 atoms in the conventional cell
Cell: a = 9.274 Å
Rb ×8 at 0.7500 0.2500 0.7500; neighbours 12 F at 3.28 Å
Pr ×4 at 0.0000 0.0000 0.5000; neighbours 6 F at 2.25 Å
Ag ×4 at 0.5000 0.5000 0.0000; neighbours 6 F at 2.39 Å
F ×24 at 0.0000 0.0000 0.2576; neighbours 1 Pr at 2.25 Å, 1 Ag at 2.39 Å, 4 Rb at 3.28 Å
Volume 199.4 Å³ per formula unit, formation energy -706 kcal/mol

---

### MgMo3WTe4Se2S2
Space group P1 (No. 1), 13 atoms in the conventional cell
Cell: a = 3.364 Å, b = 3.364 Å, c = 39.511 Å, α = 88.94 °, β = 88.17 °, γ = 60.00 °
Mg ×1 at 0.0185 0.5369 0.5479; neighbours 1 S at 2.64 Å, 1 Te at 3.14 Å
Te ×1 at 0.4278 0.8798 0.3256; neighbours 3 Mo at 2.69 Å
Te ×1 at 0.9546 0.5298 0.7218; neighbours 3 W at 2.69 Å
Te ×1 at 0.4611 0.8835 0.2314; neighbours 3 Mo at 2.69 Å
Te ×1 at 0.9882 0.5334 0.6274; neighbours 3 W at 2.69 Å, 1 Mg at 3.14 Å
Mo ×1 at 0.5031 0.8893 0.1076; neighbours 6 Se at 2.54 Å
Mo ×1 at 0.3878 0.8721 0.4435; neighbours 6 S at 2.45 Å
Mo ×1 at 0.1111 0.5483 0.2785; neighbours 6 Te at 2.69 Å, 6 Mo at 3.36 Å
W ×1 at 0.6381 0.1983 0.6746; neighbours 6 Te at 2.69 Å, 6 W at 3.36 Å
Se ×1 at 0.1845 0.5576 0.0662; neighbours 3 Mo at 2.54 Å
Se ×1 at 0.1551 0.5543 0.1491; neighbours 3 Mo at 2.54 Å
S ×1 at 0.0679 0.5402 0.4059; neighbours 3 Mo at 2.45 Å
S ×1 at 0.0412 0.5373 0.4812; neighbours 3 Mo at 2.45 Å, 1 Mg at 2.64 Å
Volume 387.0 Å³ per formula unit, formation energy -127 kcal/mol

---

### CaMo3O7
Space group Pnma (No. 62), 44 atoms in the conventional cell
Cell: a = 10.554 Å, b = 10.500 Å, c = 5.471 Å
Ca ×4 at 0.6053 0.7500 0.1983; neighbours 7 O at 2.33–2.55 Å
Mo ×8 at 0.1696 0.0240 0.7831; neighbours 5 O at 1.71–2.08 Å
Mo ×4 at 0.3096 0.7500 0.7948; neighbours 5 O at 1.71–2.08 Å
O ×8 at 0.7689 0.1174 0.4423; neighbours 3 Mo at 2.04–2.08 Å, 1 Ca at 2.38 Å
O ×8 at 0.7764 0.1175 0.9807; neighbours 3 Mo at 2.05–2.08 Å, 1 Ca at 2.43 Å
O ×4 at 0.9710 0.7500 0.6890; neighbours 1 Mo at 1.71 Å, 1 Ca at 2.55 Å
O ×8 at 0.5135 0.4344 0.7400; neighbours 1 Mo at 1.71 Å, 1 Ca at 2.33 Å
Volume 151.6 Å³ per formula unit, formation energy -498 kcal/mol

## Relaxed crystal structure (±0.03 eV per atom)

K2CoC4N4S4O3
Space group P1 (No. 1), 36 atoms in the conventional cell
Cell: a = 7.988 Å, b = 9.515 Å, c = 10.286 Å, α = 92.64 °, β = 110.29 °, γ = 102.63 °
K ×1 at 0.9180 0.3484 0.1812; neighbours 3 O at 2.61–2.78 Å, 2 N at 3.03–3.11 Å, 3 S at 3.18–3.44 Å
K ×1 at 0.7804 0.5994 0.7593; neighbours 2 O at 2.66–3.00 Å, 3 N at 2.74–3.00 Å, 3 S at 3.34–3.83 Å
K ×1 at 0.1503 0.2510 0.7916; neighbours 2 O at 2.67–2.80 Å, 3 N at 2.89–3.05 Å, 3 S at 3.36–3.53 Å
K ×1 at 0.3132 0.7691 0.4026; neighbours 1 O at 2.52 Å, 3 N at 2.80–3.61 Å, 4 S at 3.35–3.70 Å
Co ×1 at 0.9907 0.4779 0.5200; neighbours 3 O at 1.70–2.12 Å, 2 N at 1.98–2.05 Å
Co ×1 at 0.0319 0.0127 0.0306; neighbours 3 O at 1.64–2.05 Å, 2 N at 1.95–2.00 Å
C ×1 at 0.0940 0.1887 0.4430; neighbours 1 N at 1.16 Å, 1 S at 1.69 Å
C ×1 at 0.0684 0.7942 0.5964; neighbours 1 N at 1.18 Å, 1 S at 1.63 Å
C ×1 at 0.7707 0.1989 0.8917; neighbours 1 N at 1.18 Å, 1 S at 1.62 Å
C ×1 at 0.9688 0.7571 0.1191; neighbours 1 N at 1.20 Å, 1 S at 1.59 Å
C ×1 at 0.5160 0.0312 0.1949; neighbours 1 N at 1.17 Å, 1 S at 1.63 Å
C ×1 at 0.6719 0.9362 0.6027; neighbours 1 N at 1.17 Å, 1 S at 1.65 Å
C ×1 at 0.3618 0.6100 0.8450; neighbours 1 N at 1.17 Å, 1 S at 1.66 Å
C ×1 at 0.4793 0.4725 0.2397; neighbours 1 N at 1.17 Å, 1 S at 1.65 Å
S ×1 at 0.1238 0.0534 0.3477; neighbours 1 O at 1.62 Å, 1 C at 1.69 Å
S ×1 at 0.2161 0.9522 0.6492; neighbours 1 C at 1.63 Å, 2 K at 3.36–3.41 Å
S ×1 at 0.6050 0.2794 0.8423; neighbours 1 C at 1.62 Å, 3 K at 3.34–3.44 Å
S ×1 at 0.7854 0.6323 0.0890; neighbours 1 C at 1.59 Å, 2 K at 3.18–3.38 Å
S ×1 at 0.6657 0.9539 0.2976; neighbours 1 C at 1.63 Å, 1 K at 3.51 Å
S ×1 at 0.7004 0.0973 0.5477; neighbours 1 C at 1.65 Å, 2 K at 3.53–3.70 Å
S ×1 at 0.3047 0.7156 0.9464; neighbours 1 C at 1.66 Å, 1 K at 3.83 Å
S ×1 at 0.3006 0.5317 0.1468; neighbours 1 C at 1.65 Å, 2 K at 3.31–3.35 Å
N ×1 at 0.0597 0.2873 0.4897; neighbours 1 C at 1.16 Å, 1 Co at 2.05 Å, 2 K at 2.99–3.11 Å
N ×1 at 0.9676 0.6771 0.5572; neighbours 1 C at 1.18 Å, 1 Co at 1.98 Å, 2 K at 2.99–3.61 Å
N ×1 at 0.9016 0.1516 0.9349; neighbours 1 C at 1.18 Å, 1 Co at 1.95 Å, 2 K at 2.89–3.03 Å
N ×1 at 0.1040 0.8530 0.1393; neighbours 1 C at 1.20 Å, 1 Co at 2.00 Å, 1 K at 2.90 Å
N ×1 at 0.4172 0.0915 0.1202; neighbours 1 C at 1.17 Å, 1 O at 1.27 Å
N ×1 at 0.6441 0.8190 0.6340; neighbours 1 C at 1.17 Å, 2 K at 2.74–2.80 Å
N ×1 at 0.4023 0.5346 0.7737; neighbours 1 C at 1.17 Å, 2 K at 3.00–3.05 Å
N ×1 at 0.6069 0.4324 0.3056; neighbours 1 C at 1.17 Å, 1 O at 1.26 Å
O ×1 at 0.0369 0.1084 0.1979; neighbours 1 S at 1.62 Å, 1 Co at 1.89 Å, 1 K at 2.65 Å
O ×1 at 0.9808 0.9080 0.8842; neighbours 1 Co at 1.64 Å, 1 K at 3.00 Å
O ×1 at 0.9505 0.4308 0.6659; neighbours 1 Co at 1.70 Å, 2 K at 2.66 Å
O ×1 at 0.0948 0.5360 0.4062; neighbours 1 Co at 1.70 Å, 2 K at 2.52–2.61 Å
O ×1 at 0.7338 0.3710 0.3635; neighbours 1 N at 1.26 Å, 1 Co at 2.12 Å, 1 K at 2.78 Å
O ×1 at 0.2830 0.1363 0.0430; neighbours 1 N at 1.27 Å, 1 Co at 2.05 Å, 1 K at 2.80 Å
Volume 354.6 Å³ per formula unit, formation energy −0.73 eV per formula unit